## Average Zn voltages between lowest structures, 0 K (computed, ±0.14 V)

- FeP2O7: step ZnFe2P4O14 to ZnFeP2O7, Zn per unit of it 0.5 to 1, voltage against Zn metal 1.29 V
- Fe2O3: step Fe2O3 to ZnFe8O12, Zn per unit of it 0 to 0.25, voltage against Zn metal 0.64 V
- Fe3P4O14: step Fe3P4O14 to ZnFe3P4O14, Zn per unit of it 0 to 1, voltage against Zn metal 0.66 V
- La2CrO6: step La2CrO6 to ZnLa2CrO6, Zn per unit of it 0 to 1, voltage against Zn metal 1.20 V

* * *

## Reactions of Al2O3 with oxides of the alkaline earth metals (±11 kJ/mol)

Be: reaction BeO + Al2O3 ⟶ BeAl2O4; reaction energy per formula unit formed -12 kJ/mol. Mg: reaction MgO + Al2O3 ⟶ MgAl2O4; reaction energy per formula unit formed -27 kJ/mol. Ca: reaction CaO + Al2O3 ⟶ CaAl2O4; reaction energy per formula unit formed -29 kJ/mol. Sr: reaction SrO + Al2O3 ⟶ SrAl2O4; reaction energy per formula unit formed -68 kJ/mol. Ba: reaction BaO + Al2O3 ⟶ BaAl2O4; reaction energy per formula unit formed -109 kJ/mol.

* * *

## AXO3, space group Pm-3m: volume per formula unit in Å³ (±2%)

| A \ X | Pa | U | Np | Pu |
| --- | --- | --- | --- | --- |
| K |  | 78.9 | 77.2 | 76.0 |
| Rb | 83.0 |  | 78.8 | 77.7 |
| Cs | 85.6 | 83.2 | 81.9 |  |

* * *

## Reactions of Na2O with oxides of group 13 (±0.07 eV)

element,reaction,energy per formula unit of product (eV)
B,B2O3 + Na2O → 2 NaBO2,-1.35
Al,Al2O3 + Na2O → 2 NaAlO2,-0.94
Ga,Ga2O3 + Na2O → 2 NaGaO2,-0.98
In,In2O3 + Na2O → 2 NaInO2,-0.85
Tl,Tl2O3 + Na2O → 2 NaTlO2,-0.84

* * *

## Relaxed crystal structures (±0.05 eV per atom)

SrEuGaNbO6
Space group F-43m (No. 216), 40 atoms in the conventional cell
Cell: a = 7.852 Å
Sr ×4 at 0.2500 0.2500 0.2500; neighbours 12 O at 2.78 Å
Eu ×4 at 0.2500 0.2500 0.7500; neighbours 12 O at 2.78 Å
Nb ×4 at 0.5000 0.0000 0.0000; neighbours 6 O at 1.97 Å
Ga ×4 at 0.5000 0.0000 0.5000; neighbours 6 O at 1.96 Å
O ×24 at 0.7496 0.5000 0.0000; neighbours 1 Ga at 1.96 Å, 1 Nb at 1.97 Å, 2 Sr at 2.78 Å, 2 Eu at 2.78 Å
Volume 121.0 Å³ per formula unit, formation energy -30.42 eV per formula unit

Na3InH3S3O12
Space group P-3 (No. 147), 132 atoms in the conventional cell
Cell: a = 15.073 Å, c = 8.807 Å
Na ×6 at 0.2203 0.2393 0.0896; neighbours 5 O at 2.25–2.73 Å
Na ×6 at 0.3541 0.4459 0.4153; neighbours 4 O at 2.19–2.74 Å
Na ×6 at 0.1091 0.4152 0.2024; neighbours 5 O at 2.30–3.01 Å
In ×2 at 0.6667 0.3333 0.7112; neighbours 6 O at 2.13 Å
In ×1 at 0.0000 0.0000 0.5000; neighbours 6 O at 2.13 Å
In ×2 at 0.6667 0.3333 0.2036; neighbours 6 O at 2.13 Å
In ×1 at 0.0000 0.0000 0.0000; neighbours 6 O at 2.14 Å
H ×6 at 0.2428 0.2455 0.3946
H ×6 at 0.9279 0.3705 0.2887
H ×6 at 0.7055 0.1160 0.1093
S ×6 at 0.3552 0.5111 0.0580; neighbours 4 O at 1.45–1.52 Å
S ×6 at 0.9919 0.1626 0.2449; neighbours 4 O at 1.43–1.53 Å
S ×6 at 0.6825 0.1780 0.4658; neighbours 4 O at 1.44–1.51 Å
O ×6 at 0.0736 0.2492 0.1597; neighbours 1 S at 1.48 Å, 3 Na at 2.31–2.52 Å
O ×6 at 0.9382 0.0762 0.1294; neighbours 1 S at 1.53 Å, 1 In at 2.14 Å, 2 Na at 2.35–2.73 Å
O ×6 at 0.5786 0.1962 0.0768; neighbours 1 S at 1.48 Å, 1 In at 2.13 Å
O ×6 at 0.4462 0.5365 0.1459; neighbours 1 S at 1.45 Å, 2 Na at 2.30–2.74 Å
O ×6 at 0.2844 0.5316 0.1564; neighbours 1 S at 1.52 Å, 1 In at 2.13 Å, 1 Na at 2.36 Å
O ×6 at 0.6169 0.0744 0.4129; neighbours 1 S at 1.44 Å, 1 Na at 2.19 Å
O ×6 at 0.1900 0.4209 0.4448; neighbours 1 S at 1.46 Å, 2 Na at 2.32–2.44 Å
O ×6 at 0.0420 0.1297 0.3591; neighbours 1 S at 1.48 Å, 1 In at 2.13 Å
O ×6 at 0.4141 0.6174 0.4322; neighbours 1 S at 1.51 Å, 1 In at 2.13 Å, 2 Na at 2.28–3.01 Å
O ×6 at 0.7201 0.2517 0.3380; neighbours 1 S at 1.48 Å, 1 In at 2.13 Å
O ×6 at 0.9178 0.1844 0.3089; neighbours 1 S at 1.43 Å
O ×6 at 0.2983 0.4039 0.0153; neighbours 1 S at 1.45 Å, 1 Na at 2.25 Å
Volume 288.8 Å³ per formula unit, formation energy -28.35 eV per formula unit

* * *

## Reactions of WO3 with oxides of group 12 (±0.1 eV)

element: Zn, Cd, Hg
reaction: ZnO + WO3 → ZnWO4, CdO + WO3 → CdWO4, HgO + WO3 → HgWO4
reaction energy per formula unit formed (eV): -0.41, -0.75, -0.33